# Crystal structures (computed, ±0.05 eV per atom)

HfCu2Te3
Space group C2/m (No. 12), 24 atoms in the conventional cell
Cell: a = 20.142 Å, b = 4.036 Å, c = 7.222 Å, β = 97.35 °
Hf ×4 at 0.1459 0.5000 0.5548; neighbours 6 Te at 2.74–3.06 Å, 3 Cu at 2.86–2.97 Å, 2 Hf at 4.04 Å
Cu ×4 at 0.2124 0.5000 0.9291; neighbours 4 Te at 2.60–2.70 Å, 2 Cu at 2.65 Å, 1 Hf at 2.86 Å
Cu ×4 at 0.0474 0.0000 0.6505; neighbours 4 Te at 2.59–2.67 Å, 1 Cu at 2.70 Å, 2 Hf at 2.97 Å
Te ×4 at 0.2514 0.5000 0.2859; neighbours 3 Cu at 2.60–2.70 Å, 3 Hf at 3.01–3.06 Å
Te ×4 at 0.4167 0.5000 0.6816; neighbours 2 Cu at 2.59–2.67 Å, 2 Hf at 2.83 Å
Te ×4 at 0.0822 0.5000 0.8676; neighbours 3 Cu at 2.60 Å, 1 Hf at 2.74 Å
Volume 145.5 Å³ per formula unit, formation energy -3.71 eV per formula unit

HfCu2Zn
Space group Fm-3m (No. 225), 16 atoms in the conventional cell
Cell: a = 6.135 Å
Hf ×4 at 0.5000 0.5000 0.5000; neighbours 8 Cu at 2.66 Å, 6 Zn at 3.07 Å, 12 Hf at 4.34 Å
Zn ×4 at 0.5000 0.5000 0.0000; neighbours 8 Cu at 2.66 Å, 6 Hf at 3.07 Å
Cu ×8 at 0.2500 0.2500 0.7500; neighbours 4 Hf at 2.66 Å, 4 Zn at 2.66 Å, 6 Cu at 3.07 Å
Volume 57.7 Å³ per formula unit, formation energy -0.82 eV per formula unit
Same arrangement of atoms: YbRh2Ga, LuRh2Sn, ErRh2Zn, YRh2Sn

Cu7Hg6
Space group P1 (No. 1), 26 atoms in the conventional cell
Cell: a = 6.846 Å, b = 7.006 Å, c = 9.613 Å, α = 94.91 °, β = 109.03 °, γ = 101.08 °
Cu ×1 at 0.0679 0.9181 0.3587; neighbours 6 Cu at 2.50–2.72 Å, 5 Hg at 2.68–2.90 Å
Cu ×1 at 0.1261 0.0281 0.1317; neighbours 12 Cu at 2.45–2.57 Å
Cu ×1 at 0.8172 0.1025 0.1867; neighbours 8 Cu at 2.47–3.10 Å, 4 Hg at 2.65–2.92 Å
Cu ×1 at 0.4474 0.0500 0.3610; neighbours 6 Cu at 2.52–2.67 Å, 5 Hg at 2.67–2.90 Å
Cu ×1 at 0.0459 0.7496 0.9239; neighbours 7 Cu at 2.51–3.21 Å, 5 Hg at 2.69–2.86 Å
Cu ×1 at 0.1637 0.1459 0.8982; neighbours 7 Cu at 2.52–2.83 Å, 4 Hg at 2.74–2.82 Å
Cu ×1 at 0.4326 0.9458 0.0837; neighbours 8 Cu at 2.45–3.16 Å, 4 Hg at 2.67–2.87 Å
Cu ×1 at 0.8057 0.7391 0.0862; neighbours 7 Cu at 2.50–3.16 Å, 5 Hg at 2.67–3.25 Å
Cu ×1 at 0.8110 0.2627 0.7602; neighbours 3 Cu at 2.54–2.73 Å, 7 Hg at 2.64–3.04 Å
Cu ×1 at 0.0271 0.3472 0.0601; neighbours 9 Cu at 2.52–3.21 Å, 3 Hg at 2.67–2.79 Å
Cu ×1 at 0.7951 0.9901 0.9163; neighbours 7 Cu at 2.47–2.67 Å, 4 Hg at 2.67–2.82 Å
Cu ×1 at 0.2059 0.3024 0.3407; neighbours 7 Cu at 2.50–3.22 Å, 5 Hg at 2.65–2.97 Å
Cu ×1 at 0.4522 0.3032 0.1895; neighbours 7 Cu at 2.52–3.10 Å, 5 Hg at 2.64–3.25 Å
Cu ×1 at 0.2064 0.7043 0.2011; neighbours 8 Cu at 2.53–3.22 Å, 4 Hg at 2.70–2.76 Å
Hg ×1 at 0.8983 0.4960 0.2853; neighbours 7 Cu at 2.65–2.90 Å, 5 Hg at 2.88–3.17 Å
Hg ×1 at 0.3433 0.7138 0.5008; neighbours 4 Cu at 2.68–2.97 Å, 7 Hg at 2.92–3.27 Å
Hg ×1 at 0.3545 0.5502 1.0000; neighbours 7 Cu at 2.64–2.92 Å, 5 Hg at 2.88–3.22 Å
Hg ×1 at 0.8566 0.8843 0.6608; neighbours 4 Cu at 2.69–2.85 Å, 6 Hg at 2.80–3.27 Å
Hg ×1 at 0.6012 0.2723 0.9624; neighbours 8 Cu at 2.67–3.25 Å, 5 Hg at 2.87–3.19 Å
Hg ×1 at 0.6318 0.4498 0.4873; neighbours 4 Cu at 2.73–3.04 Å, 8 Hg at 2.92–3.17 Å
Hg ×1 at 0.3621 0.1834 0.6101; neighbours 4 Cu at 2.73–2.85 Å, 5 Hg at 2.83–3.19 Å
Hg ×1 at 0.8944 0.1692 0.4776; neighbours 5 Cu at 2.65–3.00 Å, 6 Hg at 2.77–3.06 Å
Hg ×1 at 0.3542 0.8865 0.7910; neighbours 4 Cu at 2.67–2.86 Å, 7 Hg at 2.79–3.22 Å
Hg ×1 at 0.6268 0.5884 0.7922; neighbours 4 Cu at 2.69–2.85 Å, 7 Hg at 2.87–3.15 Å
Hg ×1 at 0.0916 0.5083 0.6866; neighbours 2 Cu at 2.64–2.86 Å, 5 Hg at 2.77–3.12 Å
Hg ×1 at 0.6443 0.7718 0.3111; neighbours 7 Cu at 2.67–3.25 Å, 6 Hg at 2.88–3.16 Å
Volume 211.1 Å³ per formula unit, formation energy 0.59 eV per formula unit

---

# CuL, L = Cl, Br and I, space group Fm-3m (No. 225) (±3 kJ/mol per atom)

| compound | a (Å) | L–Cu distance (Å) | formation energy from the elements (kJ/mol) |
| --- | --- | --- | --- |
| CuCl | 5.106 | 2.55 | -116 |
| CuBr | 5.357 | 2.68 | -75 |
| CuI | 5.697 | 2.85 | -33 |